Relaxed crystal structure (calculated, ±0.03 eV per atom)

### Pd7O8
Space group P-1 (No. 2), 90 atoms in the conventional cell
Cell: a = 5.623 Å, b = 7.711 Å, c = 24.273 Å, α = 89.64 °, β = 89.43 °, γ = 89.49 °
Pd ×2 at 0.0085 0.7455 0.0828
Pd ×2 at 0.0076 0.1343 0.3710
Pd ×2 at 0.0033 0.8627 0.2980
Pd ×2 at 0.7495 0.4963 0.9952
Pd ×2 at 0.7352 0.0022 0.8279
Pd ×2 at 0.7468 0.5034 0.6621
Pd ×2 at 0.7502 0.9982 0.4983
Pd ×2 at 0.7546 0.4904 0.3326
Pd ×2 at 0.7656 0.9887 0.1637
Pd ×2 at 0.4834 0.2560 0.7472
Pd ×2 at 0.4964 0.7516 0.5821
Pd ×2 at 0.4962 0.8737 0.0412
Pd ×2 at 0.4778 0.3849 0.8767
Pd ×2 at 0.4979 0.6284 0.7905
Pd ×2 at 0.4851 0.8862 0.7095
Pd ×2 at 0.5081 0.1155 0.6204
Pd ×2 at 0.4960 0.3871 0.5447
Pd ×2 at 0.0282 0.1233 0.0430
Pd ×2 at 0.0034 0.6343 0.8725
Pd ×2 at 0.0009 0.6389 0.5344
Pd ×2 at 0.0291 0.6222 0.2095
O ×2 at 0.7702 0.4740 0.9118
O ×2 at 0.7163 0.0469 0.7446
O ×2 at 0.7306 0.5496 0.5807
O ×2 at 0.7692 0.5027 0.0770
O ×2 at 0.7339 0.0435 0.4164
O ×2 at 0.7418 0.5307 0.2491
O ×2 at 0.7484 0.0117 0.9098
O ×2 at 0.7114 0.4652 0.7428
O ×2 at 0.7877 0.9645 0.0788
O ×2 at 0.7295 0.9519 0.5798
O ×2 at 0.6904 0.2602 0.8251
O ×2 at 0.8038 0.2382 0.9894
O ×2 at 0.7363 0.4497 0.4156
O ×2 at 0.7435 0.9552 0.2469
O ×2 at 0.6971 0.7475 0.9871
O ×2 at 0.7803 0.7502 0.8197
O ×2 at 0.7748 0.7475 0.4820
O ×2 at 0.7817 0.2492 0.6479
O ×2 at 0.7629 0.2492 0.5148
O ×2 at 0.7873 0.2429 0.3181
O ×2 at 0.7533 0.7542 0.6777
O ×2 at 0.8149 0.7304 0.1542
O ×2 at 0.7190 0.7494 0.3334
O ×2 at 0.7201 0.2407 0.1595
Volume 175.4 Å³ per formula unit, formation energy -6.77 eV per formula unit


Relaxed crystal structures (±0.05 eV/atom)

GdTaO4
Space group C2/c (No. 15), 24 atoms in the conventional cell
Cell: a = 7.008 Å, b = 11.009 Å, c = 5.066 Å, β = 130.15 °
Gd ×4 at 0.5000 0.8682 0.7500; neighbours 8 O at 2.32–2.48 Å
Ta ×4 at 0.0000 0.9004 0.7500; neighbours 6 O at 1.86–2.31 Å
O ×8 at 0.7612 0.9690 0.2884; neighbours 2 Ta at 1.95–2.31 Å, 2 Gd at 2.36–2.48 Å
O ×8 at 0.1543 0.7910 0.6603; neighbours 1 Ta at 1.86 Å, 2 Gd at 2.32–2.38 Å
Volume 74.7 Å³ per formula unit, formation energy -3.543 eV/atom

Ca2MgCd
Space group Fm-3m (No. 225), 16 atoms in the conventional cell
Cell: a = 7.755 Å
Ca ×8 at 0.7500 0.7500 0.2500; neighbours 4 Cd at 3.36 Å, 4 Mg at 3.36 Å, 6 Ca at 3.88 Å
Mg ×4 at 0.5000 0.5000 0.5000; neighbours 8 Ca at 3.36 Å
Cd ×4 at 0.0000 0.5000 0.5000; neighbours 8 Ca at 3.36 Å
Volume 116.6 Å³ per formula unit, formation energy -0.168 eV/atom
Same arrangement of atoms: Yb2HgPb, Sc2AgGa

Li4ZrGe2
Space group P-1 (No. 2), 7 atoms in the conventional cell
Cell: a = 4.534 Å, b = 4.536 Å, c = 7.313 Å, α = 96.12 °, β = 95.79 °, γ = 119.94 °
Li ×2 at 0.9214 0.7532 0.7907; neighbours 3 Li at 2.60–2.63 Å, 4 Ge at 2.64–2.95 Å, 3 Zr at 3.31–3.37 Å
Li ×2 at 0.7482 0.5776 0.2104; neighbours 3 Li at 2.60–2.63 Å, 4 Ge at 2.64–2.94 Å, 3 Zr at 3.31–3.37 Å
Zr ×1 at 0.5000 0.0000 0.5000; neighbours 2 Ge at 2.59 Å, 12 Li at 3.31–3.37 Å
Ge ×2 at 0.6035 0.1049 0.8616; neighbours 1 Ge at 2.41 Å, 1 Zr at 2.59 Å, 8 Li at 2.64–2.95 Å
Volume 127.5 Å³ per formula unit, formation energy -0.134 eV/atom

Li3VO3F2
Space group P1 (No. 1), 18 atoms in the conventional cell
Cell: a = 4.949 Å, b = 5.049 Å, c = 7.576 Å, α = 100.99 °, β = 108.86 °, γ = 102.14 °
Li ×1 at 0.8155 0.4249 0.2728; neighbours 2 F at 1.88 Å, 4 O at 2.02–2.48 Å
Li ×1 at 0.9121 0.9793 0.4826; neighbours 2 F at 1.86 Å, 3 O at 1.92–2.25 Å
Li ×1 at 0.5538 0.7864 0.1016; neighbours 2 F at 1.92–2.03 Å, 4 O at 1.96–2.22 Å
Li ×1 at 0.6148 0.2833 0.6071; neighbours 2 F at 1.92–1.98 Å, 4 O at 2.06–2.23 Å
Li ×1 at 0.4246 0.2103 0.8964; neighbours 3 F at 1.90–2.07 Å, 3 O at 2.00–2.22 Å
Li ×1 at 0.2041 0.5934 0.6935; neighbours 4 O at 1.97–2.21 Å, 2 F at 2.03–2.05 Å
V ×1 at 0.8266 0.8360 0.8111; neighbours 4 O at 1.68–2.04 Å, 2 F at 2.06–2.25 Å
V ×1 at 0.2049 0.1380 0.2293; neighbours 4 O at 1.66–2.24 Å, 2 F at 1.96–1.98 Å
O ×1 at 0.8523 0.1284 0.0469; neighbours 2 V at 1.83–2.04 Å, 3 Li at 2.13–2.22 Å
O ×1 at 0.8185 0.6720 0.5891; neighbours 1 V at 1.71 Å, 4 Li at 1.92–2.48 Å
O ×1 at 0.5380 0.0641 0.3257; neighbours 1 V at 1.72 Å, 4 Li at 2.02–2.22 Å
O ×1 at 0.6053 0.5696 0.8495; neighbours 1 V at 1.68 Å, 4 Li at 2.00–2.13 Å
O ×1 at 0.1890 0.3395 0.4237; neighbours 1 V at 1.66 Å, 4 Li at 2.02–2.25 Å
O ×1 at 0.1876 0.8649 0.9536; neighbours 2 V at 1.72–2.24 Å, 3 Li at 1.96–2.21 Å
F ×1 at 0.4206 0.4264 0.1429; neighbours 3 Li at 1.88–1.98 Å, 1 V at 1.96 Å
F ×1 at 0.4598 0.9649 0.6860; neighbours 3 Li at 1.90–2.05 Å, 1 V at 2.06 Å
F ×1 at 0.9732 0.7969 0.2661; neighbours 3 Li at 1.87–2.03 Å, 1 V at 1.98 Å
F ×1 at 0.0065 0.2205 0.7270; neighbours 4 Li at 1.86–2.07 Å, 1 V at 2.25 Å
Volume 84.1 Å³ per formula unit, formation energy -2.671 eV/atom